# Polymorphs of MgNiO2 (computed, from a machine-learned potential, ±0.6 kcal/mol)

1) P4/mmm, 36.3 Å³ per formula unit, relative energy 0.0 kcal/mol; a = 2.951 Å, c = 4.162 Å
   Mg (0.000, 0.000, 0.500): 6 O at 2.08 Å
   Ni (0.500, 0.500, 0.000): 6 O at 2.08 Å
   O (0.500, 0.500, 0.500): 2 Ni at 2.08 Å, 4 Mg at 2.09 Å
   O (0.000, 0.000, 0.000): 2 Mg at 2.08 Å, 4 Ni at 2.09 Å

2) R-3m, 36.3 Å³ per formula unit, relative energy 0.2 kcal/mol; a = 2.961 Å, c = 14.339 Å
   Mg (0.667, 0.333, 0.333): 6 O at 2.08 Å
   Ni (0.333, 0.667, 0.167): 6 O at 2.09 Å
   O (0.000, 0.000, 0.251): 3 Mg at 2.08 Å, 3 Ni at 2.09 Å

3) C2/m, 45.3 Å³ per formula unit, relative energy 25.0 kcal/mol; a = 15.835 Å, b = 2.843 Å, c = 10.282 Å, β = 128.4 °
   Mg (0.134, 0.000, 0.553): 5 O at 2.00–2.12 Å
   Mg (0.930, 0.500, 0.196): 4 O at 1.92–1.97 Å
   Ni (0.356, 0.500, 0.693): 4 O at 1.85–1.97 Å
   Ni (0.248, 0.000, 0.867): 6 O at 2.03–2.15 Å
   O (0.204, 0.500, 0.275): 3 Ni at 1.85–2.03 Å, 1 Mg at 2.02 Å
   O (0.656, 0.500, 0.957): 2 Mg at 1.92 Å, 3 Ni at 2.04–2.15 Å
   O (0.413, 0.000, 0.634): 3 Mg at 1.97–2.12 Å, 2 Ni at 1.97 Å
   O (0.130, 0.500, 0.686): 3 Mg at 1.95–2.00 Å, 2 Ni at 2.15 Å

4) C2/m, 45.1 Å³ per formula unit, relative energy 27.8 kcal/mol; a = 15.779 Å, b = 2.897 Å, c = 11.008 Å, β = 134.2 °
   Mg (0.922, 0.500, 0.089): 5 O at 2.01–2.11 Å
   Mg (0.809, 0.000, 0.726): 4 O at 1.89–1.98 Å
   Ni (0.322, 0.500, 0.229): 5 O at 1.92–2.17 Å
   Ni (0.089, 0.500, 0.409): 5 O at 1.96–2.11 Å
   O (0.082, 0.500, 0.732): 3 Ni at 1.92–1.96 Å, 1 Mg at 2.01 Å
   O (0.309, 0.500, 0.406): 2 Mg at 1.98 Å, 3 Ni at 2.07–2.10 Å
   O (0.179, 0.000, 0.087): 3 Mg at 1.94–2.02 Å, 2 Ni at 2.17 Å
   O (0.056, 0.000, 0.240): 3 Mg at 1.89–2.11 Å, 2 Ni at 2.11 Å

5) P2_1/m, 36.3 Å³ per formula unit, relative energy 0.4 kcal/mol; a = 7.201 Å, b = 2.956 Å, c = 7.237 Å, β = 109.5 °
   Mg (0.563, 0.750, 0.189): 6 O at 2.08 Å
   Mg (0.309, 0.750, 0.433): 6 O at 2.06–2.11 Å
   Ni (0.812, 0.750, 0.939): 6 O at 2.07–2.10 Å
   Ni (0.936, 0.250, 0.313): 6 O at 2.08 Å
   O (0.314, 0.750, 0.937): 3 Mg at 2.08 Å, 3 Ni at 2.08 Å
   O (0.939, 0.250, 0.814): 1 Mg at 2.06 Å, 5 Ni at 2.07–2.10 Å
   O (0.561, 0.750, 0.686): 5 Mg at 2.08–2.11 Å, 1 Ni at 2.10 Å
   O (0.812, 0.750, 0.439): 3 Mg at 2.08 Å, 3 Ni at 2.09 Å

* * *

# Polymorphs of MgNiP2O7 (±7 meV/atom)

A) P1, 137.4 Å³ per formula unit, energy above the lowest 146 meV/atom; a = 4.983 Å, b = 5.451 Å, c = 5.572 Å, α = 74.0 °, β = 70.9 °, γ = 84.2 °
   Mg: 5 O at 1.94–2.15 Å
   Ni: 5 O at 1.95–2.11 Å
   P: 4 O at 1.50–1.64 Å
   O: 1 to 2 P at 1.50–1.64 Å, 0 to 1 Mg at 1.94–2.15 Å, 0 to 1 Ni at 1.95–2.11 Å
B) P2_1/c, 117.1 Å³ per formula unit, energy above the lowest 0 meV/atom; a = 6.918 Å, b = 8.250 Å, c = 8.984 Å, β = 114.0 °
   Mg: 5 O at 1.95–2.07 Å
   Ni: 6 O at 2.02–2.17 Å
   P: 4 O at 1.49–1.59 Å
   O: 1 to 2 P at 1.49–1.59 Å, 0 to 1 Mg at 1.95–2.07 Å, 0 to 2 Ni at 2.02–2.17 Å
C) C2, 154.3 Å³ per formula unit, energy above the lowest 177 meV/atom; a = 6.808 Å, b = 9.083 Å, c = 4.989 Å, β = 90.3 °
   Mg: 6 O at 1.96–2.34 Å
   Ni: 4 O at 1.94–1.98 Å
   P: 4 O at 1.50–1.59 Å
   O: 1 to 2 P at 1.50–1.59 Å, 0 to 1 Ni at 1.94–1.98 Å, 0 to 1 Mg at 1.96–2.34 Å
D) P-1, 117.0 Å³ per formula unit, energy above the lowest 3 meV/atom; a = 5.416 Å, b = 6.326 Å, c = 7.254 Å, α = 82.3 °, β = 87.2 °, γ = 71.8 °
   Mg: 6 O at 2.02–2.13 Å
   Ni: 5 O at 1.98–2.11 Å
   P: 4 O at 1.50–1.59 Å
   O: 1 to 2 P at 1.50–1.59 Å, 0 to 1 Ni at 1.98–2.11 Å, 0 to 2 Mg at 2.02–2.13 Å
E) P-1, 118.0 Å³ per formula unit, energy above the lowest 34 meV/atom; a = 6.199 Å, b = 6.364 Å, c = 6.712 Å, α = 81.1 °, β = 65.2 °, γ = 80.4 °
   Mg: 5 O at 2.01–2.17 Å
   Ni: 5 O at 1.96–2.08 Å
   P: 4 O at 1.50–1.62 Å
   O: 1 to 2 P at 1.50–1.62 Å, 0 to 2 Ni at 1.96–2.08 Å, 0 to 2 Mg at 2.01–2.17 Å
F) C2, 114.8 Å³ per formula unit, energy above the lowest 5 meV/atom; a = 6.415 Å, b = 8.228 Å, c = 4.469 Å, β = 103.2 °
   Mg: 6 O at 2.03–2.28 Å
   Ni: 6 O at 2.03–2.16 Å
   P: 4 O at 1.51–1.57 Å
   O: 1 to 2 P at 1.51–1.57 Å, 0 to 1 Mg at 2.03–2.28 Å, 0 to 1 Ni at 2.03–2.16 Å

* * *

# Polymorphs of MgNiRe2O8

A) P1, 174.9 Å³ per formula unit, energy above the lowest 61 meV/atom; a = 5.212 Å, b = 5.339 Å, c = 7.177 Å, α = 89.2 °, β = 88.3 °, γ = 61.2 °
   Mg: 4 O at 1.93–1.98 Å
   Re: 4 O at 1.71–1.91 Å
   Ni: 6 O at 2.01–2.13 Å
   O: 1 Re at 1.71–1.91 Å, 0 to 1 Mg at 1.93–1.98 Å, 0 to 1 Ni at 2.01–2.13 Å
B) C2/m, 142.7 Å³ per formula unit, energy above the lowest 0 meV/atom; a = 8.817 Å, b = 6.101 Å, c = 5.341 Å, β = 96.6 °
   Mg: 6 O at 2.01–2.10 Å
   Re: 5 O at 1.80–2.12 Å, 1 Re at 2.65 Å
   Ni: 6 O at 1.98–2.08 Å
   O: 1 to 2 Re at 1.80–2.12 Å, 0 to 1 Ni at 1.98–2.08 Å, 0 to 1 Mg at 2.01–2.10 Å

* * *

# Polymorphs of MgNp3 (±0.6 kcal/mol)

a) Pm-3m, 98.1 Å³ per formula unit, relative energy 1.0 kcal/mol
   Mg: 12 Np at 3.26 Å
   Np: 14 Np at 3.26–4.61 Å, 4 Mg at 3.26 Å
b) I4/mmm, 94.3 Å³ per formula unit, relative energy 0.0 kcal/mol
   Mg: 12 Np at 3.20–3.23 Å
   Np: 4 Mg at 3.20 Å, 12 Np at 3.23–4.53 Å
   Np: 14 Np at 3.20–4.59 Å, 4 Mg at 3.23 Å